Crystal structure (calculated, from a machine-learned potential, ±0.07 eV/atom)

### UH3
Space group Pm-3n (No. 223), 8 atoms in the conventional cell
Cell: a = 4.149 Å
U ×2 at 0.0000 0.0000 0.0000; neighbours 12 H at 2.32 Å
H ×6 at 0.0000 0.7500 0.5000; neighbours 4 U at 2.32 Å
Volume 35.7 Å³ per formula unit, formation energy −0.376 eV/atom